Relaxed crystal structures (calculated, from a machine-learned potential, ±3 kJ/mol per atom)

### IrO2
Space group I4_1/amd (No. 141), 12 atoms in the conventional cell, origin choice 2
Cell: a = 3.878 Å, c = 9.483 Å
Ir ×4 at 0.0000 0.2500 0.8750; neighbours 6 O at 1.97–2.02 Å
O ×8 at 0.0000 0.7500 0.3385; neighbours 3 Ir at 1.97–2.02 Å
Volume 35.7 Å³ per formula unit, formation energy -152 kJ/mol
Same arrangement of atoms: FeO2, SnO2, TeN2

### IrO2
Space group Pa-3 (No. 205), 12 atoms in the conventional cell
Cell: a = 4.860 Å
Ir ×4 at 0.0000 0.0000 0.5000; neighbours 6 O at 1.99 Å
O ×8 at 0.6503 0.3497 0.8497; neighbours 3 Ir at 1.99 Å
Volume 28.7 Å³ per formula unit, formation energy -229 kJ/mol
Same arrangement of atoms: MgF2, OsO2, SiO2, RuO2